Relaxed crystal structures (calculated, ±0.03 eV/atom)

ErMnO3
Space group Pnma (No. 62), 20 atoms in the conventional cell
Cell: a = 5.826 Å, b = 7.305 Å, c = 5.225 Å
Er ×4 at 0.9134 0.7500 0.5189; neighbours 8 O at 2.22–2.55 Å
Mn ×4 at 0.0000 0.5000 0.0000; neighbours 6 O at 1.91–2.22 Å
O ×8 at 0.3293 0.4442 0.1983; neighbours 2 Mn at 1.91–2.22 Å, 3 Er at 2.27–2.55 Å
O ×4 at 0.4586 0.2500 0.6180; neighbours 2 Mn at 1.94 Å, 2 Er at 2.22–2.28 Å
Volume 55.6 Å³ per formula unit, formation energy -3.055 eV/atom

---

ErMn2O5
Space group Pbam (No. 55), 32 atoms in the conventional cell
Cell: a = 7.202 Å, b = 8.441 Å, c = 5.650 Å
Er ×4 at 0.3627 0.1712 0.5000; neighbours 8 O at 2.31–2.45 Å
Mn ×4 at 0.0880 0.3494 0.0000; neighbours 5 O at 1.90–2.00 Å
Mn ×4 at 0.5000 0.5000 0.7541; neighbours 6 O at 1.86–1.92 Å, 1 Mn at 2.78 Å
O ×8 at 0.8939 0.7936 0.7411; neighbours 2 Mn at 1.90 Å, 2 Er at 2.32–2.45 Å
O ×4 at 0.3487 0.4315 0.0000; neighbours 3 Mn at 1.86–2.00 Å
O ×4 at 0.0000 0.5000 0.7694; neighbours 2 Mn at 1.93 Å, 2 Er at 2.32 Å
O ×4 at 0.1644 0.9434 0.5000; neighbours 2 Mn at 1.92 Å, 2 Er at 2.31–2.40 Å
Volume 85.9 Å³ per formula unit, formation energy -2.681 eV/atom

---

ErMn2O4
Space group C2/c (No. 15), 28 atoms in the conventional cell
Cell: a = 6.891 Å, b = 9.496 Å, c = 5.917 Å, β = 122.84 °
Er ×4 at 0.0000 0.1115 0.2500; neighbours 8 O at 2.20–2.91 Å
Mn ×4 at 0.7500 0.7500 0.0000; neighbours 6 O at 1.91–2.34 Å
Mn ×4 at 0.0000 0.5000 0.0000; neighbours 6 O at 2.14–2.28 Å
O ×8 at 0.2732 0.5466 0.4395; neighbours 3 Mn at 1.99–2.28 Å, 2 Er at 2.23–2.45 Å
O ×8 at 0.9609 0.7236 0.4679; neighbours 3 Mn at 1.91–2.34 Å, 2 Er at 2.20–2.91 Å
Volume 81.3 Å³ per formula unit, formation energy -2.688 eV/atom


Relaxed crystal structure

Er2Mn3Sb3O14
Space group C2/m (No. 12), 44 atoms in the conventional cell
Cell: a = 12.115 Å, b = 7.219 Å, c = 7.149 Å, β = 123.96 °
Er ×4 at 0.2500 0.7500 0.0000; neighbours 8 O at 2.24–2.49 Å
Mn ×2 at 0.0000 0.0000 0.0000; neighbours 8 O at 2.09–2.61 Å
Mn ×2 at 0.0000 0.0000 0.5000; neighbours 8 O at 2.20–2.55 Å
Mn ×2 at 0.0000 0.5000 0.5000; neighbours 6 O at 1.94–2.13 Å
Sb ×4 at 0.2500 0.2500 0.5000; neighbours 6 O at 1.94–1.97 Å
Sb ×2 at 0.0000 0.5000 0.0000; neighbours 6 O at 1.91–1.98 Å
O ×4 at 0.6178 0.5000 0.8703; neighbours 2 Mn at 2.09–2.20 Å, 2 Er at 2.24 Å
O ×4 at 0.3270 0.5000 0.5630; neighbours 2 Sb at 1.96 Å, 2 Mn at 2.38–2.61 Å
O ×4 at 0.9067 0.5000 0.1444; neighbours 1 Sb at 1.91 Å, 1 Mn at 2.13 Å, 2 Er at 2.40 Å
O ×8 at 0.1290 0.3029 0.5899; neighbours 2 Mn at 1.94–2.55 Å, 1 Sb at 1.94 Å, 1 Er at 2.47 Å
O ×8 at 0.1227 0.7063 0.1751; neighbours 2 Sb at 1.97 Å, 1 Mn at 2.49 Å, 1 Er at 2.49 Å
Volume 259.3 Å³ per formula unit, formation energy −2.388 eV/atom